Crystal structures (computed, machine-learned potential, ±0.7 kcal/mol per atom)

NaCrCPO7
Space group P2_1 (No. 4), 22 atoms in the conventional cell
Cell: a = 5.070 Å, b = 6.153 Å, c = 8.774 Å, β = 93.06 °
Na ×2; neighbours 6 O at 2.29–2.78 Å
Cr ×2; neighbours 6 O at 1.80–1.96 Å
P ×2; neighbours 4 O at 1.52–1.55 Å
C ×2; neighbours 3 O at 1.21–1.35 Å
O ×2; neighbours 1 C at 1.21 Å, 1 Na at 2.29 Å
O ×2; neighbours 1 C at 1.31 Å, 1 Cr at 1.95 Å, 1 Na at 2.51 Å
O ×2; neighbours 1 C at 1.35 Å, 1 Cr at 1.85 Å, 1 Na at 2.36 Å
O ×2; neighbours 1 P at 1.55 Å, 1 Cr at 1.80 Å
O ×2; neighbours 1 P at 1.52 Å, 1 Cr at 1.95 Å, 1 Na at 2.33 Å
O ×2; neighbours 1 P at 1.52 Å, 1 Cr at 1.91 Å, 1 Na at 2.65 Å
O ×2; neighbours 1 P at 1.53 Å, 1 Cr at 1.96 Å, 1 Na at 2.78 Å
Volume 136.6 Å³ per formula unit, formation energy −517 kcal/mol

Sr4CoNbO8
Space group Cmmm (No. 65), 28 atoms in the conventional cell
Cell: a = 5.427 Å, b = 12.622 Å, c = 5.409 Å
Sr ×4; neighbours 9 O at 2.45–2.72 Å
Sr ×4; neighbours 9 O at 2.47–2.72 Å
Nb ×2; neighbours 6 O at 1.94–2.02 Å
Co ×2; neighbours 6 O at 1.89–1.99 Å
O ×4; neighbours 1 Co at 1.99 Å, 5 Sr at 2.45–2.72 Å
O ×4; neighbours 1 Nb at 2.02 Å, 5 Sr at 2.47–2.72 Å
O ×8; neighbours 1 Co at 1.89 Å, 1 Nb at 1.94 Å, 4 Sr at 2.64–2.68 Å
Volume 185.3 Å³ per formula unit, formation energy −935 kcal/mol


Crystal structure (±5 kJ/mol per atom)

### GdLuRh2
Space group Fm-3m (No. 225), 16 atoms in the conventional cell
Cell: a = 6.751 Å
Gd ×4 at 0.5000 0.0000 0.0000; neighbours 8 Rh at 2.92 Å, 6 Lu at 3.38 Å, 12 Gd at 4.77 Å
Lu ×4 at 0.0000 0.5000 0.5000; neighbours 8 Rh at 2.92 Å, 6 Gd at 3.38 Å
Rh ×8 at 0.2500 0.2500 0.2500; neighbours 4 Lu at 2.92 Å, 4 Gd at 2.92 Å, 6 Rh at 3.38 Å
Volume 76.9 Å³ per formula unit, formation energy -330 kJ/mol
Same arrangement of atoms: YbHoRh2